## Crystal structures of Ba2PrBiO6 (computed, machine-learned potential, ±7 meV/atom)

a) Pn-3, 164.5 Å³ per formula unit, energy above the lowest 11 meV/atom; a = 8.698 Å; origin choice 2
   Ba (0.250, 0.250, 0.250): 12 O at 3.07 Å
   Ba (0.750, 0.750, 0.250): 12 O at 2.78–3.37 Å
   Pr (0.000, 0.000, 0.000): 6 O at 2.30 Å
   Bi (0.500, 0.500, 0.500): 6 O at 2.09 Å
   O (0.978, 0.025, 0.263): 1 Bi at 2.09 Å, 1 Pr at 2.30 Å, 4 Ba at 2.78–3.37 Å

b) C2/m, 163.6 Å³ per formula unit, energy above the lowest 0 meV/atom; a = 10.589 Å, b = 6.119 Å, c = 6.188 Å, β = 125.3 °
   Ba (0.248, 0.000, 0.742): 12 O at 2.70–3.49 Å
   Pr (0.000, 0.000, 0.000): 6 O at 2.31 Å
   Bi (0.500, 0.000, 0.500): 6 O at 2.09 Å
   O (0.764, 0.500, 0.194): 1 Bi at 2.09 Å, 1 Pr at 2.32 Å, 4 Ba at 2.70–3.49 Å
   O (0.538, 0.240, 0.303): 1 Bi at 2.09 Å, 1 Pr at 2.31 Å, 4 Ba at 2.81–3.36 Å

c) Fm-3m, 165.4 Å³ per formula unit, energy above the lowest 20 meV/atom; a = 8.714 Å
   Ba (0.250, 0.250, 0.250): 12 O at 3.08 Å
   Pr (0.500, 0.000, 0.000): 6 O at 2.28 Å
   Bi (0.000, 0.000, 0.000): 6 O at 2.07 Å
   O (0.238, 0.000, 0.000): 1 Bi at 2.07 Å, 1 Pr at 2.28 Å, 4 Ba at 3.08 Å


## Crystal structures of Ba2PrTaO6 (±1.5 kcal/mol)

A) C2/m, 156.4 Å³ per formula unit, energy above the lowest 0.0 kcal/mol
   Ba: 12 O at 2.69–3.41 Å
   Pr: 6 O at 2.33 Å
   Ta: 6 O at 2.00 Å
   O: 1 Ta at 2.00 Å, 1 Pr at 2.33 Å, 4 Ba at 2.80–3.28 Å
   O: 1 Ta at 2.00 Å, 1 Pr at 2.33 Å, 4 Ba at 2.69–3.41 Å

B) Fm-3m, 158.2 Å³ per formula unit, energy above the lowest 3.7 kcal/mol
   Ba: 12 O at 3.04 Å
   Pr: 6 O at 2.31 Å
   Ta: 6 O at 1.99 Å
   O: 1 Ta at 1.99 Å, 1 Pr at 2.31 Å, 4 Ba at 3.04 Å


## Crystal structures of Ba2Sb2O5 (±6 kJ/mol)

a) Amm2, 181.4 Å³ per formula unit, relative energy 153.7 kJ/mol; a = 6.392 Å, b = 3.962 Å, c = 14.331 Å
   Ba (0.500, 0.500, 0.176): 7 O at 2.67–2.87 Å
   Ba (0.000, 0.000, 0.324): 6 O at 2.66–2.76 Å
   Sb (0.500, 0.500, 0.431): 4 O at 1.91–2.08 Å
   Sb (0.000, 0.000, 0.068): 2 O at 1.92 Å
   O (0.275, 0.500, 0.343): 1 Sb at 1.91 Å, 3 Ba at 2.66–2.80 Å
   O (0.222, 0.000, 0.159): 1 Sb at 1.92 Å, 3 Ba at 2.67–2.76 Å
   O (0.500, 0.000, 0.475): 2 Sb at 2.08 Å, 1 Ba at 2.87 Å
b) Pnma, 183.0 Å³ per formula unit, relative energy 0.0 kJ/mol; a = 14.339 Å, b = 6.362 Å, c = 8.025 Å
   Ba (0.074, 0.250, 0.626): 7 O at 2.70–2.97 Å
   Ba (0.429, 0.750, 0.625): 6 O at 2.66–2.75 Å
   Sb (0.819, 0.250, 0.632): 3 O at 1.92–2.01 Å
   Sb (0.683, 0.750, 0.615): 3 O at 1.92–2.01 Å
   O (0.281, 0.250, 0.627): 2 Sb at 2.01 Å, 1 Ba at 2.97 Å
   O (0.909, 0.026, 0.629): 1 Sb at 1.92 Å, 3 Ba at 2.66–2.76 Å
   O (0.593, 0.527, 0.621): 1 Sb at 1.92 Å, 3 Ba at 2.66–2.75 Å


## Crystal structures of Ba2Sc2O5 (±7 meV/atom)

A) Pnma, 145.1 Å³ per formula unit, relative energy 14 meV/atom
   Ba: 9 O at 2.66–3.42 Å
   Sc: 6 O at 2.11–2.25 Å
   Sc: 4 O at 1.98 Å
   O: 2 Sc at 1.98–2.25 Å, 4 Ba at 2.69–3.42 Å
   O: 2 Sc at 1.98 Å, 2 Ba at 2.66 Å
   O: 2 Sc at 2.11 Å, 4 Ba at 2.71–2.79 Å
B) C2/c, 156.1 Å³ per formula unit, relative energy 150 meV/atom
   Ba: 8 O at 2.65–3.56 Å
   Sc: 4 O at 1.93–2.06 Å
   O: 2 Sc at 2.06 Å, 4 Ba at 2.90–2.99 Å
   O: 1 Sc at 1.93 Å, 3 Ba at 2.65–2.81 Å
   O: 2 Sc at 1.97 Å, 2 Ba at 2.69 Å
   O: 2 Sc at 1.98 Å, 4 Ba at 2.86–3.56 Å
C) Pbam, 138.9 Å³ per formula unit, relative energy 0 meV/atom
   Ba: 10 O at 2.69–3.22 Å
   Sc: 5 O at 1.97–2.11 Å
   O: 2 Sc at 2.10 Å, 4 Ba at 2.84 Å
   O: 2 Sc at 1.97–2.11 Å, 4 Ba at 2.80–2.95 Å
   O: 2 Sc at 2.08 Å, 4 Ba at 2.69–3.22 Å
D) P4/mmm, 139.5 Å³ per formula unit, relative energy 28 meV/atom
   Ba: 8 O at 2.74 Å
   Ba: 12 O at 2.92–3.08 Å
   Sc: 5 O at 1.96–2.09 Å
   O: 2 Sc at 2.09 Å, 4 Ba at 2.74–3.08 Å
   O: 2 Sc at 1.96 Å, 4 Ba at 2.92 Å